# Crystal structures of Li7VGeO8 (calculated, from a machine-learned potential, ±11 kJ/mol)

a) P1, 173.1 Å³ per formula unit, energy above the lowest 0.0 kJ/mol
   Li: 4 O at 1.84–2.47 Å
   V: 4 O at 1.69–1.75 Å
   Ge: 4 O at 1.73–1.79 Å
   O: 0 to 1 Ge at 1.73–1.79 Å, 3 to 5 Li at 1.84–2.47 Å, 0 to 1 V at 1.69–1.75 Å

b) Pm, 177.0 Å³ per formula unit, energy above the lowest 52.8 kJ/mol
   Li: 4 O at 1.78–2.30 Å
   V: 4 O at 1.67–1.80 Å
   Ge: 4 O at 1.71–1.78 Å
   O: 0 to 1 Ge at 1.71–1.78 Å, 3 to 5 Li at 1.78–2.30 Å, 0 to 1 V at 1.67–1.80 Å


# Crystal structures of Li7VO4F2 (±7 meV/atom)

1) P1, 124.6 Å³ per formula unit, relative energy 5 meV/atom; a = 5.407 Å, b = 5.813 Å, c = 9.336 Å, α = 74.7 °, β = 89.5 °, γ = 62.6 °
   Li: 0 to 2 F at 1.79–2.35 Å, 2 to 5 O at 1.81–2.41 Å
   V: 4 O at 1.88–2.04 Å, 2 F at 2.16–2.28 Å
   O: 5 to 6 Li at 1.81–2.41 Å, 1 V at 1.88–2.04 Å
   F: 3 to 5 Li at 1.79–2.35 Å, 1 V at 2.16–2.28 Å
2) P1, 126.3 Å³ per formula unit, relative energy 11 meV/atom; a = 5.401 Å, b = 5.750 Å, c = 9.579 Å, α = 74.1 °, β = 89.5 °, γ = 63.0 °
   Li: 0 to 3 F at 1.85–2.15 Å, 1 to 5 O at 1.80–2.33 Å
   V: 4 O at 1.88–2.06 Å, 2 F at 2.16–2.30 Å
   O: 4 to 6 Li at 1.80–2.33 Å, 1 V at 1.88–2.06 Å
   F: 3 to 5 Li at 1.85–2.15 Å, 1 V at 2.16–2.30 Å
3) P1, 126.7 Å³ per formula unit, relative energy 0 meV/atom; a = 5.545 Å, b = 5.831 Å, c = 9.286 Å, α = 100.0 °, β = 97.4 °, γ = 118.0 °
   Li: 1 to 4 O at 1.87–2.29 Å, 0 to 3 F at 1.79–2.12 Å
   V: 4 O at 1.86–2.02 Å, 0 to 1 F at 2.14 Å
   O: 1 V at 1.86–2.02 Å, 4 to 6 Li at 1.87–2.29 Å
   F: 3 to 5 Li at 1.79–2.12 Å, 0 to 1 V at 2.14 Å


# Crystal structures of Li8BiS6 (±2 kcal/mol)

a) P6_3cm, 282.4 Å³ per formula unit, relative energy 4.1 kcal/mol; a = 7.012 Å, c = 13.264 Å
   Li (0.670, 0.670, 0.266): 4 S at 2.45–2.55 Å
   Li (0.616, 0.616, 0.634): 4 S at 2.42–2.78 Å
   Li (0.667, 0.333, 0.896): 4 S at 2.38–2.42 Å
   Bi (0.000, 0.000, 0.490): 4 S at 2.55–2.60 Å
   S (0.644, 0.644, 0.451): 4 Li at 2.38–2.47 Å, 1 Bi at 2.55 Å
   S (0.667, 0.333, 0.713): 7 Li at 2.42–2.45 Å
   S (0.000, 0.000, 0.686): 6 Li at 2.55–2.78 Å, 1 Bi at 2.60 Å

b) R-3, 254.9 Å³ per formula unit, relative energy 0.0 kcal/mol; a = 6.822 Å, c = 18.971 Å
   Li (0.004, 0.320, 0.212): 4 S at 2.39–2.46 Å
   Li (0.333, 0.667, 0.326): 6 S at 2.65–2.91 Å
   Bi (0.667, 0.333, 0.333): 6 S at 2.71 Å
   S (0.011, 0.330, 0.082): 6 Li at 2.39–2.91 Å, 1 Bi at 2.71 Å